Relaxed crystal structures (calculated, ±0.05 eV per atom)

### Ba2Zn2ClF7
Space group P2_1/m (No. 11), 24 atoms in the conventional cell
Cell: a = 7.624 Å, b = 5.762 Å, c = 8.882 Å, β = 106.95 °
Ba ×2 at 0.3331 0.7500 0.5885; neighbours 6 F at 2.63–2.66 Å, 3 Cl at 3.28 Å
Ba ×2 at 0.7000 0.2500 0.9264; neighbours 12 F at 2.73–3.07 Å
Zn ×2 at 0.1851 0.2500 0.8290; neighbours 5 F at 1.98–2.03 Å, 1 Cl at 2.55 Å
Zn ×2 at 0.8271 0.7500 0.7353; neighbours 5 F at 1.99–2.03 Å, 1 Cl at 2.52 Å
Cl ×2 at 0.1176 0.2500 0.5304; neighbours 2 Zn at 2.52–2.55 Å, 3 Ba at 3.28 Å
F ×4 at 0.0066 0.9978 0.8312; neighbours 2 Zn at 1.99 Å, 2 Ba at 2.98–3.07 Å
F ×4 at 0.3607 0.4989 0.3454; neighbours 1 Zn at 2.01 Å, 3 Ba at 2.66–2.74 Å
F ×2 at 0.2566 0.2500 0.0678; neighbours 2 Zn at 2.03 Å, 2 Ba at 2.90 Å
F ×4 at 0.3727 0.4932 0.8406; neighbours 1 Zn at 1.98 Å, 3 Ba at 2.63–2.77 Å
Volume 186.6 Å³ per formula unit, formation energy -39.71 eV per formula unit

---

### BaEuDyWO6
Space group P-1 (No. 2), 20 atoms in the conventional cell
Cell: a = 5.865 Å, b = 5.879 Å, c = 8.268 Å, α = 89.90 °, β = 89.90 °, γ = 89.34 °
Ba ×2 at 0.5110 0.5042 0.7503; neighbours 12 O at 2.73–3.40 Å
Eu ×2 at 0.0175 0.0006 0.7493; neighbours 11 O at 2.57–3.29 Å
Dy ×1 at 0.5000 0.0000 0.0000; neighbours 6 O at 2.22–2.24 Å
Dy ×1 at 0.0000 0.5000 0.5000; neighbours 6 O at 2.22–2.24 Å
W ×1 at 0.0000 0.5000 0.0000; neighbours 6 O at 1.97 Å
W ×1 at 0.5000 0.0000 0.5000; neighbours 6 O at 1.97 Å
O ×2 at 0.2091 0.2422 0.0425; neighbours 1 W at 1.97 Å, 1 Dy at 2.24 Å, 2 Eu at 2.61–3.04 Å, 2 Ba at 2.82–3.37 Å
O ×2 at 0.7161 0.2548 0.4886; neighbours 1 W at 1.98 Å, 1 Dy at 2.22 Å, 2 Ba at 2.76–2.87 Å, 2 Eu at 2.92–3.15 Å
O ×2 at 0.7468 0.2826 0.0155; neighbours 1 W at 1.97 Å, 1 Dy at 2.22 Å, 2 Ba at 2.75–2.89 Å, 2 Eu at 2.90–3.17 Å
O ×2 at 0.2394 0.2059 0.4575; neighbours 1 W at 1.97 Å, 1 Dy at 2.24 Å, 2 Eu at 2.59–3.00 Å, 2 Ba at 2.84–3.40 Å
O ×2 at 0.0239 0.4366 0.7661; neighbours 1 W at 1.97 Å, 1 Dy at 2.24 Å, 1 Eu at 2.57 Å, 2 Ba at 2.89–3.03 Å
O ×2 at 0.4585 0.0444 0.7338; neighbours 1 W at 1.97 Å, 1 Dy at 2.23 Å, 2 Eu at 2.61–3.29 Å, 2 Ba at 2.73–3.19 Å
Volume 142.5 Å³ per formula unit, formation energy -31.06 eV per formula unit

---

### NiC6N9
Space group P-1 (No. 2), 32 atoms in the conventional cell
Cell: a = 6.069 Å, b = 7.486 Å, c = 9.857 Å, α = 90.08 °, β = 90.19 °, γ = 110.13 °
Ni ×2 at 0.2903 0.6009 0.2497; neighbours 6 N at 2.05–2.09 Å
C ×2 at 0.8092 0.3082 0.2501; neighbours 2 N at 1.17–1.33 Å
C ×2 at 0.2176 0.4077 0.7503; neighbours 2 N at 1.16–1.31 Å
C ×2 at 0.7351 0.7580 0.9348; neighbours 2 N at 1.17–1.30 Å
C ×2 at 0.2657 0.9376 0.0650; neighbours 2 N at 1.17–1.29 Å
C ×2 at 0.7336 0.7568 0.5658; neighbours 2 N at 1.17–1.30 Å
C ×2 at 0.2668 0.9386 0.4343; neighbours 2 N at 1.17–1.29 Å
N ×2 at 0.9256 0.4951 0.2495; neighbours 2 C at 1.31–1.33 Å, 1 Ni at 2.08 Å
N ×2 at 0.7084 0.1445 0.2506; neighbours 1 C at 1.17 Å
N ×2 at 0.3521 0.3284 0.7501; neighbours 1 C at 1.16 Å, 1 Ni at 2.05 Å
N ×2 at 0.7620 0.9185 0.9958; neighbours 2 C at 1.29 Å
N ×2 at 0.7604 0.9171 0.5050; neighbours 2 C at 1.29 Å
N ×2 at 0.7213 0.6088 0.8928; neighbours 1 C at 1.17 Å, 1 Ni at 2.09 Å
N ×2 at 0.2862 0.7979 0.1064; neighbours 1 C at 1.17 Å, 1 Ni at 2.05 Å
N ×2 at 0.7198 0.6078 0.6078; neighbours 1 C at 1.17 Å, 1 Ni at 2.09 Å
N ×2 at 0.2873 0.7987 0.3930; neighbours 1 C at 1.17 Å, 1 Ni at 2.05 Å
Volume 210.2 Å³ per formula unit, formation energy 9.63 eV per formula unit